## Crystal structures (computed, ±0.03 eV per atom)

Na5La2Nb2Si3P3O24
Space group P1 (No. 1), 117 atoms in the conventional cell
Cell: a = 9.001 Å, b = 9.116 Å, c = 22.446 Å, α = 88.71 °, β = 89.61 °, γ = 61.09 °
Na: neighbours 5 to 8 O at 2.10–3.05 Å
La: neighbours 6 to 8 O at 2.18–3.37 Å
Nb: neighbours 6 O at 1.88–2.17 Å
Si: neighbours 4 O at 1.56–1.69 Å
P: neighbours 4 O at 1.48–1.60 Å
O: neighbours 0 to 1 P at 1.48–1.60 Å, 0 to 2 La at 2.18–3.37 Å, 0 to 3 Na at 2.10–3.05 Å, 0 to 1 Si at 1.56–1.69 Å, 0 to 1 Nb at 1.88–2.17 Å
Volume 537.3 Å³ per formula unit, formation energy -110.97 eV per formula unit

---

Na6La3NbSi2P4O24
Space group P1 (No. 1), 120 atoms in the conventional cell
Cell: a = 9.070 Å, b = 9.183 Å, c = 22.985 Å, α = 89.38 °, β = 89.08 °, γ = 61.85 °
Na: neighbours 4 to 8 O at 2.18–3.04 Å
La: neighbours 6 to 8 O at 2.26–3.38 Å
Nb: neighbours 6 O at 1.85–2.20 Å
Si: neighbours 4 O at 1.58–1.72 Å
P: neighbours 4 O at 1.51–1.59 Å
O: neighbours 0 to 1 Si at 1.58–1.72 Å, 0 to 3 Na at 2.18–3.04 Å, 0 to 2 La at 2.26–3.38 Å, 0 to 1 P at 1.51–1.59 Å, 0 to 1 Nb at 1.85–2.20 Å
Volume 562.6 Å³ per formula unit, formation energy -117.26 eV per formula unit

---

Na2LaNb3Si2P4O24
Space group P1 (No. 1), 108 atoms in the conventional cell
Cell: a = 8.762 Å, b = 8.764 Å, c = 22.554 Å, α = 90.21 °, β = 90.00 °, γ = 119.96 °
Na: neighbours 6 to 7 O at 2.30–2.86 Å
La: neighbours 6 O at 2.27–2.45 Å
Nb: neighbours 6 O at 1.86–2.09 Å
Si: neighbours 4 O at 1.57–1.67 Å
P: neighbours 4 O at 1.49–1.60 Å
O: neighbours 0 to 1 P at 1.49–1.60 Å, 0 to 1 La at 2.27–2.45 Å, 0 to 1 Nb at 1.86–2.09 Å, 0 to 1 Si at 1.57–1.67 Å, 0 to 1 Na at 2.30–2.86 Å
Volume 500.2 Å³ per formula unit, formation energy -101.57 eV per formula unit

---

Na3La2Nb2SiP5O24
Space group P1 (No. 1), 111 atoms in the conventional cell
Cell: a = 8.983 Å, b = 9.063 Å, c = 22.172 Å, α = 89.16 °, β = 89.86 °, γ = 60.58 °
Na: neighbours 6 to 8 O at 2.19–2.93 Å
La: neighbours 6 to 8 O at 2.19–3.37 Å
Nb: neighbours 6 O at 1.85–2.20 Å
Si: neighbours 4 O at 1.56–1.72 Å
P: neighbours 4 O at 1.48–1.60 Å
O: neighbours 0 to 1 P at 1.48–1.60 Å, 0 to 1 Nb at 1.85–2.20 Å, 0 to 2 Na at 2.19–2.93 Å, 0 to 2 La at 2.19–3.37 Å, 0 to 1 Si at 1.56–1.72 Å
Volume 524.0 Å³ per formula unit, formation energy -104.33 eV per formula unit

---

Na6La3NbSi2P4O24
Space group P1 (No. 1), 40 atoms in the conventional cell
Cell: a = 9.056 Å, b = 9.058 Å, c = 9.065 Å, α = 90.09 °, β = 118.52 °, γ = 119.41 °
Na ×1; neighbours 7 O at 2.28–3.03 Å
Na ×1; neighbours 6 O at 2.33–2.86 Å
Na ×1; neighbours 7 O at 2.26–2.84 Å
Na ×1; neighbours 7 O at 2.30–2.83 Å
Na ×1; neighbours 8 O at 2.23–2.94 Å
Na ×1; neighbours 6 O at 2.36–2.81 Å
La ×1; neighbours 8 O at 2.29–2.97 Å
La ×1; neighbours 9 O at 2.38–3.14 Å
La ×1; neighbours 7 O at 2.29–2.80 Å
Nb ×1; neighbours 6 O at 1.88–2.11 Å
Si ×1; neighbours 4 O at 1.60–1.71 Å
Si ×1; neighbours 4 O at 1.60–1.74 Å
P ×1; neighbours 4 O at 1.51–1.58 Å
P ×1; neighbours 4 O at 1.51–1.57 Å
P ×1; neighbours 4 O at 1.52–1.57 Å
P ×1; neighbours 4 O at 1.50–1.59 Å
O ×1; neighbours 1 P at 1.52 Å, 3 Na at 2.36–2.84 Å, 1 La at 2.64 Å
O ×1; neighbours 1 Si at 1.71 Å, 1 Nb at 1.88 Å, 2 Na at 2.63–2.70 Å
O ×1; neighbours 1 P at 1.51 Å, 3 Na at 2.28–2.67 Å, 1 La at 2.50 Å
O ×1; neighbours 1 Si at 1.60 Å, 1 La at 2.35 Å, 2 Na at 2.40–2.43 Å
O ×1; neighbours 1 P at 1.54 Å, 1 Na at 2.46 Å, 2 La at 2.47–2.80 Å
O ×1; neighbours 1 P at 1.51 Å, 2 Na at 2.23–3.01 Å, 1 La at 2.49 Å
O ×1; neighbours 1 P at 1.54 Å, 2 La at 2.49–2.58 Å
O ×1; neighbours 1 P at 1.57 Å, 1 Nb at 2.11 Å, 1 La at 2.73 Å, 1 Na at 2.94 Å
O ×1; neighbours 1 Si at 1.60 Å, 1 La at 2.30 Å, 2 Na at 2.47–2.55 Å
O ×1; neighbours 1 P at 1.57 Å, 1 Nb at 2.01 Å
O ×1; neighbours 1 Si at 1.60 Å, 1 La at 2.38 Å, 2 Na at 2.43 Å
O ×1; neighbours 1 P at 1.50 Å, 1 La at 2.39 Å, 2 Na at 2.79–2.90 Å
O ×1; neighbours 1 Si at 1.62 Å, 2 Na at 2.31–2.55 Å, 1 La at 2.49 Å
O ×1; neighbours 1 P at 1.55 Å, 1 Na at 2.36 Å, 2 La at 2.41–2.66 Å
O ×1; neighbours 1 Si at 1.60 Å, 1 La at 2.29 Å, 2 Na at 2.37–2.94 Å
O ×1; neighbours 1 P at 1.59 Å, 1 Nb at 1.99 Å, 1 Na at 2.60 Å, 1 La at 2.97 Å
O ×1; neighbours 1 Si at 1.61 Å, 1 La at 2.29 Å, 2 Na at 2.30–2.81 Å
O ×1; neighbours 1 P at 1.52 Å, 2 Na at 2.35–2.44 Å, 1 La at 2.83 Å
O ×1; neighbours 1 Si at 1.74 Å, 1 Nb at 1.88 Å, 1 Na at 2.70 Å
O ×1; neighbours 1 P at 1.52 Å, 1 Na at 2.26 Å, 2 La at 2.46–3.14 Å
O ×1; neighbours 1 P at 1.51 Å, 2 Na at 2.34–3.03 Å, 1 La at 2.45 Å
O ×1; neighbours 1 P at 1.58 Å, 1 Nb at 2.02 Å, 2 Na at 2.46–2.86 Å
O ×1; neighbours 1 P at 1.51 Å, 2 Na at 2.30–2.45 Å, 1 La at 2.68 Å
O ×1; neighbours 1 P at 1.53 Å, 3 Na at 2.33–2.83 Å, 1 La at 2.60 Å
Volume 541.4 Å³ per formula unit, formation energy -117.30 eV per formula unit

---

Na4LaNb3Si4P2O24
Space group P1 (No. 1), 114 atoms in the conventional cell
Cell: a = 8.859 Å, b = 8.897 Å, c = 22.318 Å, α = 88.88 °, β = 89.12 °, γ = 60.39 °
Na: neighbours 5 to 8 O at 2.25–3.02 Å
La: neighbours 6 to 7 O at 2.28–2.76 Å
Nb: neighbours 6 O at 1.88–2.17 Å
Si: neighbours 4 O at 1.56–1.70 Å
P: neighbours 4 O at 1.50–1.58 Å
O: neighbours 0 to 1 P at 1.50–1.58 Å, 0 to 2 La at 2.28–2.76 Å, 0 to 3 Na at 2.25–3.02 Å, 0 to 1 Si at 1.56–1.70 Å, 0 to 1 Nb at 1.88–2.17 Å
Volume 509.6 Å³ per formula unit, formation energy -108.82 eV per formula unit

---

Na5LaNb3Si5PO24
Space group P1 (No. 1), 117 atoms in the conventional cell
Cell: a = 8.971 Å, b = 8.990 Å, c = 22.104 Å, α = 89.70 °, β = 89.92 °, γ = 60.13 °
Na: neighbours 6 to 8 O at 2.21–3.05 Å
La: neighbours 6 to 8 O at 2.25–3.36 Å
Nb: neighbours 6 O at 1.87–2.12 Å
Si: neighbours 4 O at 1.56–1.70 Å
P: neighbours 4 O at 1.50–1.57 Å
O: neighbours 0 to 1 Si at 1.56–1.70 Å, 0 to 1 La at 2.25–3.36 Å, 0 to 3 Na at 2.21–3.05 Å, 0 to 1 P at 1.50–1.57 Å, 0 to 1 Nb at 1.87–2.12 Å
Volume 515.3 Å³ per formula unit, formation energy -112.17 eV per formula unit

---

Na3LaNb3Si3P3O24
Space group P1 (No. 1), 111 atoms in the conventional cell
Cell: a = 8.788 Å, b = 8.870 Å, c = 22.419 Å, α = 89.90 °, β = 89.88 °, γ = 60.45 °
Na: neighbours 5 to 8 O at 2.19–3.00 Å
La: neighbours 6 to 9 O at 2.28–3.40 Å
Nb: neighbours 6 O at 1.87–2.17 Å
Si: neighbours 4 O at 1.56–1.70 Å
P: neighbours 4 O at 1.50–1.58 Å
O: neighbours 0 to 1 P at 1.50–1.58 Å, 0 to 1 La at 2.28–3.40 Å, 0 to 3 Na at 2.19–3.00 Å, 0 to 1 Si at 1.56–1.70 Å, 0 to 1 Nb at 1.87–2.17 Å
Volume 506.7 Å³ per formula unit, formation energy -105.16 eV per formula unit